Relaxed crystal structures (computed, machine-learned potential, ±0.05 eV per atom)

### PbRe2H6CN2O10
Space group P2_1/c (No. 14), 88 atoms in the conventional cell
Cell: a = 9.741 Å, b = 7.992 Å, c = 13.850 Å, β = 95.20 °
Re ×4 at 0.0030 0.7008 0.6413; neighbours 4 O at 1.72–1.75 Å
Re ×4 at 0.4869 0.9504 0.7328; neighbours 4 O at 1.71–1.74 Å
H ×4 at 0.1397 0.6854 0.8421; neighbours 1 N at 1.01 Å
H ×4 at 0.1326 0.0696 0.5893; neighbours 1 O at 0.97 Å
H ×4 at 0.2186 0.9027 0.9470; neighbours 1 N at 1.01 Å
H ×4 at 0.1376 0.2484 0.6363; neighbours 1 O at 0.97 Å
H ×4 at 0.2351 0.5018 0.8463; neighbours 1 N at 1.01 Å
H ×4 at 0.3101 0.8462 0.0540; neighbours 1 N at 1.01 Å
Pb ×4 at 0.3818 0.2347 0.5088; neighbours 7 O at 2.38–2.86 Å
C ×4 at 0.2874 0.6602 0.9560; neighbours 1 O at 1.27 Å, 2 N at 1.33–1.34 Å
N ×4 at 0.2081 0.6080 0.8790; neighbours 2 H at 1.01 Å, 1 C at 1.33 Å
N ×4 at 0.2843 0.8212 0.9831; neighbours 2 H at 1.01 Å, 1 C at 1.34 Å
O ×4 at 0.9932 0.7641 0.7603; neighbours 1 Re at 1.73 Å
O ×4 at 0.1227 0.5432 0.6373; neighbours 1 Re at 1.72 Å
O ×4 at 0.1585 0.1308 0.9070; neighbours 1 Re at 1.75 Å, 1 Pb at 2.71 Å
O ×4 at 0.0526 0.8685 0.5745; neighbours 1 Re at 1.72 Å
O ×4 at 0.1817 0.1759 0.5924; neighbours 2 H at 0.97 Å, 1 Pb at 2.40 Å
O ×4 at 0.3721 0.5628 0.0035; neighbours 1 C at 1.27 Å, 2 Pb at 2.38–2.78 Å
O ×4 at 0.3295 0.8535 0.7200; neighbours 1 Re at 1.71 Å
O ×4 at 0.3893 0.3384 0.8239; neighbours 1 Re at 1.74 Å, 1 Pb at 2.63 Å
O ×4 at 0.4609 0.4910 0.6464; neighbours 1 Re at 1.74 Å, 1 Pb at 2.86 Å
O ×4 at 0.4727 0.1422 0.6727; neighbours 1 Re at 1.74 Å, 1 Pb at 2.47 Å
Volume 268.5 Å³ per formula unit, formation energy -24.39 eV per formula unit

### PbRe2H6CN2O10
Space group P2_1/c (No. 14), 88 atoms in the conventional cell
Cell: a = 10.224 Å, b = 7.314 Å, c = 14.161 Å, β = 100.02 °
Re ×4 at 0.0462 0.3480 0.8516; neighbours 4 O at 1.72–1.74 Å
Re ×4 at 0.4865 0.2433 0.9146; neighbours 4 O at 1.72–1.74 Å
H ×4 at 0.3420 0.1007 0.2305; neighbours 1 N at 1.01 Å
H ×4 at 0.2294 0.9413 0.1737; neighbours 1 N at 1.01 Å
H ×4 at 0.3197 0.4029 0.1830; neighbours 1 N at 1.01 Å
H ×4 at 0.2149 0.4591 0.0774; neighbours 1 N at 1.01 Å
H ×4 at 0.6436 0.3177 0.1508; neighbours 1 O at 0.97 Å
H ×4 at 0.6382 0.1134 0.1801; neighbours 1 O at 0.97 Å
Pb ×4 at 0.8595 0.1257 0.0599; neighbours 8 O at 2.50–2.69 Å
C ×4 at 0.2036 0.1966 0.1190; neighbours 1 O at 1.27 Å, 2 N at 1.33 Å
N ×4 at 0.2643 0.0705 0.1789; neighbours 2 H at 1.01 Å, 1 C at 1.33 Å
N ×4 at 0.2399 0.3721 0.1328; neighbours 2 H at 1.01 Å, 1 C at 1.34 Å
O ×4 at 0.9143 0.2417 0.8909; neighbours 1 Re at 1.73 Å, 1 Pb at 2.69 Å
O ×4 at 0.1761 0.1957 0.8558; neighbours 1 Re at 1.73 Å, 1 Pb at 2.69 Å
O ×4 at 0.0997 0.5375 0.9221; neighbours 1 Re at 1.74 Å, 1 Pb at 2.50 Å
O ×4 at 0.9959 0.4146 0.7341; neighbours 1 Re at 1.72 Å, 1 Pb at 2.63 Å
O ×4 at 0.6575 0.2569 0.9512; neighbours 1 Re at 1.74 Å, 1 Pb at 2.54 Å
O ×4 at 0.4511 0.1070 0.8128; neighbours 1 Re at 1.74 Å
O ×4 at 0.4136 0.1554 0.0053; neighbours 1 Re at 1.72 Å
O ×4 at 0.4282 0.4616 0.8851; neighbours 1 Re at 1.73 Å
O ×4 at 0.1106 0.1530 0.0510; neighbours 1 C at 1.27 Å, 2 Pb at 2.60–2.62 Å
O ×4 at 0.6988 0.2141 0.1755; neighbours 2 H at 0.97 Å, 1 Pb at 2.59 Å
Volume 260.7 Å³ per formula unit, formation energy -24.79 eV per formula unit

### Pb3Re6H12C2N4S2O26
Space group P-42_1m (No. 113), 110 atoms in the conventional cell
Cell: a = 16.102 Å, c = 5.764 Å
Re ×8 at 0.6789 0.5277 0.4631; neighbours 4 O at 1.72–1.74 Å
Re ×4 at 0.6087 0.1087 0.9903; neighbours 4 O at 1.73 Å
H ×8 at 0.6846 0.2905 0.0085; neighbours 1 N at 1.02 Å
H ×8 at 0.7171 0.3935 0.0177; neighbours 1 N at 1.01 Å
H ×8 at 0.7480 0.3161 0.5196; neighbours 1 O at 0.97 Å
Pb ×2 at 0.5000 0.5000 0.0000; neighbours 8 O at 2.58 Å
Pb ×4 at 0.9165 0.4165 0.5206; neighbours 7 O at 2.48–2.85 Å, 2 S at 2.93–2.99 Å
C ×4 at 0.8107 0.3107 0.0122; neighbours 2 N at 1.32 Å, 1 S at 1.73 Å
S ×4 at 0.8867 0.3867 0.0158; neighbours 1 C at 1.73 Å, 2 Pb at 2.93–2.99 Å
N ×8 at 0.7316 0.3326 0.0102; neighbours 2 H at 1.01 Å, 1 C at 1.32 Å
O ×8 at 0.6442 0.4943 0.1929; neighbours 1 Re at 1.74 Å, 1 Pb at 2.58 Å
O ×8 at 0.6094 0.4936 0.6724; neighbours 1 Re at 1.73 Å, 1 Pb at 2.58 Å
O ×8 at 0.7748 0.4840 0.5177; neighbours 1 Re at 1.73 Å, 1 Pb at 2.53 Å
O ×8 at 0.6857 0.6343 0.4747; neighbours 1 Re at 1.72 Å
O ×4 at 0.5662 0.0662 0.7399; neighbours 1 Re at 1.74 Å, 2 Pb at 2.85 Å
O ×4 at 0.5647 0.0647 0.2376; neighbours 1 Re at 1.74 Å, 2 Pb at 2.78 Å
O ×8 at 0.7853 0.5927 0.0079; neighbours 1 Re at 1.73 Å
O ×4 at 0.8075 0.3075 0.5106; neighbours 2 H at 0.97 Å, 1 Pb at 2.48 Å
Volume 747.2 Å³ per formula unit, formation energy -61.87 eV per formula unit

### PbH19C15N3S2O5
Space group P-1 (No. 2), 90 atoms in the conventional cell
Cell: a = 6.755 Å, b = 11.476 Å, c = 12.243 Å, α = 94.17 °, β = 101.90 °, γ = 97.00 °
H ×2 at 0.8721 0.0219 0.9307; neighbours 1 C at 1.09 Å
H ×2 at 0.6944 0.0166 0.0187; neighbours 1 C at 1.09 Å
H ×2 at 0.6086 0.9727 0.8722; neighbours 1 C at 1.09 Å
H ×2 at 0.6482 0.3185 0.9912; neighbours 1 C at 1.09 Å
H ×2 at 0.6228 0.1996 0.0754; neighbours 1 C at 1.09 Å
H ×2 at 0.8682 0.2587 0.0570; neighbours 1 C at 1.09 Å
H ×2 at 0.9437 0.4820 0.1365; neighbours 1 C at 1.09 Å
H ×2 at 0.6744 0.4846 0.1082; neighbours 1 C at 1.09 Å
H ×2 at 0.8356 0.5910 0.0563; neighbours 1 C at 1.09 Å
H ×2 at 0.6800 0.5478 0.3419; neighbours 1 C at 1.09 Å
H ×2 at 0.8889 0.4741 0.3239; neighbours 1 C at 1.09 Å
H ×2 at 0.9355 0.6147 0.4027; neighbours 1 C at 1.09 Å
H ×2 at 0.0353 0.1795 0.2153; neighbours 1 C at 1.10 Å
H ×2 at 0.3260 0.2197 0.1731; neighbours 1 C at 1.09 Å
H ×2 at 0.4229 0.3720 0.1943; neighbours 1 C at 1.09 Å
H ×2 at 0.5324 0.2752 0.2884; neighbours 1 C at 1.09 Å
H ×2 at 0.1848 0.4100 0.4411; neighbours 1 C at 1.08 Å
H ×2 at 0.4446 0.3897 0.4518; neighbours 1 C at 1.09 Å
H ×2 at 0.3355 0.4924 0.3626; neighbours 1 C at 1.09 Å
Pb ×2 at 0.7509 0.0906 0.4385; neighbours 3 O at 2.76–2.84 Å, 4 S at 2.87–3.04 Å
C ×2 at 0.6823 0.1414 0.7113; neighbours 2 C at 1.42–1.45 Å, 1 S at 1.70 Å
C ×2 at 0.6757 0.1929 0.8190; neighbours 1 N at 1.32 Å, 2 C at 1.42–1.49 Å
C ×2 at 0.8205 0.8240 0.3023; neighbours 2 C at 1.42–1.45 Å, 1 S at 1.70 Å
C ×2 at 0.8326 0.7286 0.2245; neighbours 1 N at 1.31 Å, 2 C at 1.42–1.49 Å
C ×2 at 0.6809 0.2540 0.6647; neighbours 1 O at 1.23 Å, 2 C at 1.45–1.52 Å
C ×2 at 0.6644 0.3115 0.7774; neighbours 1 O at 1.22 Å, 2 C at 1.49–1.52 Å
C ×2 at 0.7985 0.9049 0.2165; neighbours 1 O at 1.23 Å, 2 C at 1.45–1.52 Å
C ×2 at 0.8190 0.8068 0.1316; neighbours 1 O at 1.21 Å, 2 C at 1.49–1.52 Å
C ×2 at 0.7162 0.0335 0.9356; neighbours 3 H at 1.09 Å, 1 N at 1.46 Å
C ×2 at 0.7063 0.2382 0.0168; neighbours 3 H at 1.09 Å, 1 N at 1.46 Å
C ×2 at 0.8241 0.5385 0.1258; neighbours 3 H at 1.09 Å, 1 N at 1.46 Å
C ×2 at 0.8374 0.5599 0.3311; neighbours 3 H at 1.09 Å, 1 N at 1.46 Å
C ×2 at 0.0582 0.2512 0.2827; neighbours 1 H at 1.10 Å, 1 O at 1.24 Å, 1 N at 1.33 Å
C ×2 at 0.3901 0.2935 0.2363; neighbours 3 H at 1.09 Å, 1 N at 1.45 Å
C ×2 at 0.3065 0.4079 0.3957; neighbours 3 H at 1.08 Å, 1 N at 1.45 Å
S ×2 at 0.6984 0.0063 0.6490; neighbours 1 C at 1.70 Å, 2 Pb at 2.89–3.04 Å
S ×2 at 0.8149 0.8478 0.4405; neighbours 1 C at 1.70 Å, 2 Pb at 2.87–2.97 Å
N ×2 at 0.6804 0.1544 0.9180; neighbours 3 C at 1.32–1.46 Å
N ×2 at 0.8480 0.6160 0.2287; neighbours 3 C at 1.31–1.46 Å
N ×2 at 0.2436 0.3141 0.3044; neighbours 3 C at 1.33–1.45 Å
O ×2 at 0.6967 0.2859 0.5728; neighbours 1 C at 1.23 Å, 1 Pb at 2.79 Å
O ×2 at 0.6479 0.4088 0.8177; neighbours 1 C at 1.22 Å
O ×2 at 0.7681 0.0083 0.2164; neighbours 1 C at 1.23 Å, 1 Pb at 2.84 Å
O ×2 at 0.8243 0.7945 0.0329; neighbours 1 C at 1.21 Å
O ×2 at 0.9208 0.2688 0.3326; neighbours 1 C at 1.24 Å, 1 Pb at 2.76 Å
Volume 458.5 Å³ per formula unit, formation energy -10.10 eV per formula unit

### PbHCNSO
Space group Pnma (No. 62), 24 atoms in the conventional cell
Cell: a = 8.503 Å, b = 4.103 Å, c = 11.036 Å
H ×4 at 0.2037 0.7500 0.4440; neighbours 1 O at 0.97 Å
Pb ×4 at 0.8712 0.7500 0.3880; neighbours 3 O at 2.37–2.42 Å, 1 N at 2.62 Å, 4 S at 3.25–3.43 Å
C ×4 at 0.5493 0.7500 0.6252; neighbours 1 N at 1.17 Å, 1 S at 1.65 Å
S ×4 at 0.4122 0.7500 0.7314; neighbours 1 C at 1.65 Å, 4 Pb at 3.25–3.43 Å
N ×4 at 0.6505 0.7500 0.5531; neighbours 1 C at 1.17 Å, 1 Pb at 2.62 Å
O ×4 at 0.1118 0.7500 0.4956; neighbours 1 H at 0.97 Å, 3 Pb at 2.37–2.42 Å
Volume 96.3 Å³ per formula unit, formation energy -2.43 eV per formula unit

### ZnPdH20C4N4O12
Space group I222 (No. 23), 84 atoms in the conventional cell
Cell: a = 7.121 Å, b = 7.180 Å, c = 15.027 Å
Zn ×2 at 0.0000 0.0000 0.5000; neighbours 6 O at 2.05–2.08 Å
H ×8 at 0.1149 0.2903 0.0902; neighbours 1 N at 1.02 Å
H ×8 at 0.0040 0.1469 0.1568; neighbours 1 N at 1.02 Å
H ×8 at 0.8853 0.2885 0.0920; neighbours 1 N at 1.02 Å
H ×8 at 0.9995 0.6391 0.4462; neighbours 1 O at 0.98 Å
H ×8 at 0.8907 0.4987 0.3122; neighbours 1 O at 0.98 Å
Pd ×2 at 0.0000 0.0000 0.0000; neighbours 4 N at 2.05 Å
C ×8 at 0.8903 0.9987 0.3197; neighbours 2 O at 1.24–1.27 Å, 1 C at 1.56 Å
N ×8 at 0.0009 0.2045 0.0948; neighbours 3 H at 1.02 Å, 1 Pd at 2.05 Å
O ×8 at 0.8100 0.9990 0.3950; neighbours 1 C at 1.27 Å, 1 Zn at 2.08 Å
O ×8 at 0.8134 0.9964 0.2459; neighbours 1 C at 1.24 Å
O ×4 at 0.0000 0.7150 0.5000; neighbours 2 H at 0.98 Å, 1 Zn at 2.05 Å
O ×4 at 0.0000 0.5000 0.3517; neighbours 2 H at 0.98 Å
Volume 384.1 Å³ per formula unit, formation energy -38.15 eV per formula unit

### PrH16C2N11O17
Space group C2/c (No. 15), 188 atoms in the conventional cell
Cell: a = 10.871 Å, b = 8.880 Å, c = 20.277 Å, β = 93.97 °
Pr ×4 at 0.5000 0.1556 0.7500; neighbours 12 O at 2.50–2.71 Å
H ×8 at 0.2564 0.9092 0.4129; neighbours 1 N at 1.01 Å
H ×8 at 0.1586 0.0633 0.4165; neighbours 1 N at 1.01 Å
H ×8 at 0.3685 0.8269 0.5050; neighbours 1 N at 1.01 Å
H ×8 at 0.3546 0.9149 0.5807; neighbours 1 N at 1.01 Å
H ×8 at 0.2118 0.1090 0.5891; neighbours 1 N at 1.01 Å
H ×8 at 0.6200 0.6608 0.5198; neighbours 1 N at 1.01 Å
H ×8 at 0.7222 0.7449 0.7176; neighbours 1 O at 0.97 Å
H ×8 at 0.2182 0.0728 0.7306; neighbours 1 O at 0.97 Å
C ×8 at 0.2420 0.9945 0.5044; neighbours 3 N at 1.32 Å
N ×8 at 0.5369 0.8849 0.6610; neighbours 3 O at 1.22–1.27 Å
N ×8 at 0.2091 0.9815 0.4403; neighbours 2 H at 1.01 Å, 1 C at 1.33 Å
N ×8 at 0.3228 0.8993 0.5330; neighbours 2 H at 1.01 Å, 1 C at 1.32 Å
N ×4 at 0.5000 0.4977 0.7500; neighbours 3 O at 1.22–1.27 Å
N ×8 at 0.5259 0.2584 0.6056; neighbours 3 O at 1.24–1.26 Å
N ×8 at 0.1927 0.1023 0.5398; neighbours 2 H at 1.01 Å, 1 C at 1.33 Å
O ×8 at 0.0956 0.9224 0.7388; neighbours 1 N at 1.27 Å, 1 Pr at 2.60 Å
O ×4 at 0.5000 0.6346 0.7500; neighbours 1 N at 1.22 Å
O ×8 at 0.6144 0.1936 0.6369; neighbours 1 N at 1.25 Å, 1 Pr at 2.71 Å
O ×8 at 0.4329 0.2896 0.6366; neighbours 1 N at 1.26 Å, 1 Pr at 2.65 Å
O ×8 at 0.5286 0.2903 0.5463; neighbours 1 N at 1.24 Å
O ×8 at 0.4400 0.9657 0.6588; neighbours 1 N at 1.27 Å, 1 Pr at 2.55 Å
O ×8 at 0.6175 0.9148 0.7068; neighbours 1 N at 1.26 Å, 1 Pr at 2.67 Å
O ×8 at 0.5501 0.7855 0.6206; neighbours 1 N at 1.22 Å
O ×8 at 0.2730 0.1547 0.7205; neighbours 2 H at 0.97 Å, 1 Pr at 2.50 Å
Volume 488.1 Å³ per formula unit, formation energy -30.78 eV per formula unit

### PtH48C32N6S4O8
Space group P2_1/c (No. 14), 198 atoms in the conventional cell
Cell: a = 13.769 Å, b = 10.757 Å, c = 12.896 Å, β = 105.13 °
H ×4 at 0.0331 0.8073 0.1423; neighbours 1 C at 1.09 Å
H ×4 at 0.0762 0.6788 0.2298; neighbours 1 C at 1.09 Å
H ×4 at 0.0840 0.6753 0.0941; neighbours 1 C at 1.09 Å
H ×4 at 0.8624 0.4809 0.1026; neighbours 1 C at 1.08 Å
H ×4 at 0.9825 0.4718 0.0755; neighbours 1 C at 1.09 Å
H ×4 at 0.9738 0.4885 0.2098; neighbours 1 C at 1.09 Å
H ×4 at 0.1440 0.3736 0.1385; neighbours 1 C at 1.09 Å
H ×4 at 0.2221 0.4714 0.2363; neighbours 1 C at 1.09 Å
H ×4 at 0.2276 0.4792 0.0998; neighbours 1 C at 1.09 Å
H ×4 at 0.4090 0.4219 0.1394; neighbours 1 C at 1.09 Å
H ×4 at 0.4114 0.4329 0.2773; neighbours 1 C at 1.09 Å
H ×4 at 0.4508 0.2936 0.2269; neighbours 1 C at 1.09 Å
H ×4 at 0.4809 0.8833 0.0663; neighbours 1 C at 1.09 Å
H ×4 at 0.3540 0.9383 0.0338; neighbours 1 C at 1.09 Å
H ×4 at 0.3921 0.8170 0.1302; neighbours 1 C at 1.09 Å
H ×4 at 0.4429 0.6177 0.0711; neighbours 1 C at 1.09 Å
H ×4 at 0.4232 0.5883 0.9309; neighbours 1 C at 1.09 Å
H ×4 at 0.5214 0.6921 0.0005; neighbours 1 C at 1.09 Å
H ×4 at 0.2215 0.8019 0.9473; neighbours 1 C at 1.09 Å
H ×4 at 0.2497 0.6578 0.8907; neighbours 1 C at 1.09 Å
H ×4 at 0.2683 0.6731 0.0326; neighbours 1 C at 1.09 Å
H ×4 at 0.4580 0.8508 0.8738; neighbours 1 C at 1.09 Å
H ×4 at 0.3556 0.7539 0.8028; neighbours 1 C at 1.09 Å
H ×4 at 0.3313 0.9028 0.8531; neighbours 1 C at 1.09 Å
Pt ×2 at 0.0000 0.0000 0.0000; neighbours 4 S at 2.32 Å
C ×4 at 0.8257 0.8392 0.0840; neighbours 2 C at 1.43–1.45 Å, 1 S at 1.71 Å
C ×4 at 0.7200 0.8068 0.0657; neighbours 1 O at 1.23 Å, 2 C at 1.45–1.50 Å
C ×4 at 0.7487 0.6716 0.0707; neighbours 1 O at 1.22 Å, 2 C at 1.49 Å
C ×4 at 0.8559 0.7121 0.0944; neighbours 1 N at 1.31 Å, 2 C at 1.43–1.49 Å
C ×4 at 0.1898 0.1284 0.1630; neighbours 2 C at 1.41–1.47 Å, 1 S at 1.71 Å
C ×4 at 0.2490 0.0141 0.1937; neighbours 1 O at 1.22 Å, 2 C at 1.47–1.52 Å
C ×4 at 0.3435 0.0928 0.2159; neighbours 1 O at 1.22 Å, 2 C at 1.49–1.52 Å
C ×4 at 0.2773 0.2033 0.1866; neighbours 1 N at 1.32 Å, 2 C at 1.41–1.49 Å
C ×4 at 0.0392 0.7068 0.1475; neighbours 3 H at 1.09 Å, 1 N at 1.45 Å
C ×4 at 0.9394 0.5140 0.1264; neighbours 3 H at 1.08 Å, 1 N at 1.46 Å
C ×4 at 0.2175 0.4175 0.1634; neighbours 3 H at 1.09 Å, 1 N at 1.45 Å
C ×4 at 0.3983 0.3708 0.2085; neighbours 3 H at 1.09 Å, 1 N at 1.45 Å
C ×4 at 0.4027 0.8581 0.0571; neighbours 3 H at 1.09 Å, 1 N at 1.49 Å
C ×4 at 0.4461 0.6571 0.9944; neighbours 3 H at 1.09 Å, 1 N at 1.49 Å
C ×4 at 0.2702 0.7207 0.9588; neighbours 3 H at 1.09 Å, 1 N at 1.49 Å
C ×4 at 0.3807 0.8222 0.8665; neighbours 3 H at 1.09 Å, 1 N at 1.49 Å
S ×4 at 0.8767 0.9846 0.0919; neighbours 1 C at 1.71 Å, 1 Pt at 2.32 Å
S ×4 at 0.0648 0.1621 0.1160; neighbours 1 C at 1.71 Å, 1 Pt at 2.32 Å
N ×4 at 0.9404 0.6489 0.1158; neighbours 3 C at 1.31–1.46 Å
N ×4 at 0.2959 0.3236 0.1838; neighbours 3 C at 1.32–1.45 Å
N ×4 at 0.3749 0.7640 0.9695; neighbours 4 C at 1.49 Å
O ×4 at 0.6409 0.8650 0.0508; neighbours 1 C at 1.23 Å
O ×4 at 0.7040 0.5726 0.0560; neighbours 1 C at 1.22 Å
O ×4 at 0.2321 0.9036 0.2015; neighbours 1 C at 1.22 Å
O ×4 at 0.4339 0.0741 0.2448; neighbours 1 C at 1.22 Å
Volume 921.9 Å³ per formula unit, formation energy -17.84 eV per formula unit